# Relaxed crystal structures (calculated, ±0.03 eV per atom)

### MgTi3O7
Space group Pnma (No. 62), 44 atoms in the conventional cell
Cell: a = 9.840 Å, b = 10.321 Å, c = 5.405 Å
Mg ×4; neighbours 5 O at 2.01–2.15 Å
Ti ×8; neighbours 5 O at 1.68–2.04 Å
Ti ×4; neighbours 5 O at 1.68–2.00 Å
O ×8; neighbours 3 Ti at 1.97–2.04 Å, 1 Mg at 2.15 Å
O ×8; neighbours 3 Ti at 1.91–2.00 Å
O ×4; neighbours 1 Ti at 1.68 Å, 1 Mg at 2.04 Å
O ×8; neighbours 1 Ti at 1.68 Å, 1 Mg at 2.01 Å
Volume 137.2 Å³ per formula unit, formation energy -34.62 eV per formula unit

### MgTi4O8
Space group Cm (No. 8), 26 atoms in the conventional cell
Cell: a = 10.416 Å, b = 5.848 Å, c = 5.939 Å, β = 124.21 °
Mg ×2; neighbours 6 O at 2.02–2.08 Å
Ti ×2; neighbours 4 O at 1.92–2.01 Å
Ti ×4; neighbours 6 O at 1.90–2.12 Å, 2 Ti at 2.70–2.85 Å
Ti ×2; neighbours 6 O at 1.83–2.13 Å, 2 Ti at 2.85 Å
O ×4; neighbours 3 Ti at 1.95–2.13 Å, 1 Mg at 2.05 Å
O ×2; neighbours 3 Ti at 1.92–2.10 Å, 1 Mg at 2.05 Å
O ×2; neighbours 4 Ti at 2.01–2.12 Å
O ×2; neighbours 3 Ti at 1.92–1.96 Å
O ×4; neighbours 2 Ti at 1.83–1.96 Å, 1 Mg at 2.08 Å
O ×2; neighbours 2 Ti at 1.90 Å, 1 Mg at 2.02 Å
Volume 149.6 Å³ per formula unit, formation energy -39.80 eV per formula unit

### MgTiO2
Space group C2/m (No. 12), 32 atoms in the conventional cell
Cell: a = 16.429 Å, b = 2.860 Å, c = 10.360 Å, β = 128.60 °
Mg ×4; neighbours 4 O at 2.03–2.11 Å
Mg ×4; neighbours 4 O at 2.01–2.09 Å
Ti ×4; neighbours 5 O at 2.02–2.81 Å, 2 Ti at 2.86 Å
Ti ×4; neighbours 6 O at 1.83–2.27 Å, 2 Ti at 2.86 Å
O ×4; neighbours 3 Ti at 1.83–2.02 Å
O ×4; neighbours 2 Mg at 2.02 Å, 3 Ti at 2.09–2.27 Å
O ×4; neighbours 3 Mg at 2.01–2.11 Å, 2 Ti at 2.10 Å
O ×4; neighbours 3 Mg at 2.03–2.09 Å, 3 Ti at 2.08–2.81 Å
Volume 47.6 Å³ per formula unit, formation energy -10.13 eV per formula unit

### MgTi23O40
Space group Cm (No. 8), 128 atoms in the conventional cell
Cell: a = 10.549 Å, b = 19.901 Å, c = 7.547 Å, β = 110.94 °
Mg ×2; neighbours 6 O at 2.01–2.19 Å
Ti ×4; neighbours 6 O at 1.94–2.20 Å, 1 Ti at 2.86 Å
Ti ×4; neighbours 6 O at 1.94–2.20 Å, 1 Ti at 2.86 Å
Ti ×2; neighbours 6 O at 1.90–2.15 Å
Ti ×4; neighbours 6 O at 1.85–2.18 Å
Ti ×4; neighbours 6 O at 1.92–2.14 Å
Ti ×4; neighbours 6 O at 1.97–2.22 Å
Ti ×4; neighbours 6 O at 1.76–2.24 Å
Ti ×4; neighbours 6 O at 1.95–2.14 Å
Ti ×4; neighbours 6 O at 1.96–2.15 Å
Ti ×2; neighbours 6 O at 1.95–2.15 Å
Ti ×2; neighbours 6 O at 1.95–2.15 Å
Ti ×4; neighbours 6 O at 1.82–2.21 Å, 1 Ti at 2.86 Å
Ti ×4; neighbours 6 O at 1.82–2.21 Å, 1 Ti at 2.86 Å
O ×4; neighbours 4 Ti at 1.97–2.18 Å
O ×4; neighbours 3 Ti at 1.94–2.14 Å, 1 Mg at 2.19 Å
O ×2; neighbours 3 Ti at 1.90–2.15 Å, 1 Mg at 2.10 Å
O ×2; neighbours 3 Ti at 1.91–2.14 Å, 1 Mg at 2.10 Å
O ×4; neighbours 4 Ti at 1.90–2.20 Å
O ×4; neighbours 4 Ti at 1.91–2.20 Å
O ×4; neighbours 2 Ti at 1.76–2.03 Å, 1 Mg at 2.01 Å
O ×4; neighbours 3 Ti at 1.90–1.98 Å
O ×4; neighbours 3 Ti at 1.82–2.03 Å
O ×4; neighbours 3 Ti at 1.82–2.02 Å
O ×4; neighbours 3 Ti at 1.85–2.01 Å
O ×4; neighbours 3 Ti at 1.92–1.95 Å
O ×4; neighbours 4 Ti at 1.95–2.21 Å
O ×4; neighbours 4 Ti at 1.95–2.21 Å
O ×2; neighbours 4 Ti at 2.01–2.09 Å
O ×2; neighbours 4 Ti at 2.05 Å
O ×4; neighbours 4 Ti at 2.04–2.10 Å
O ×4; neighbours 4 Ti at 2.03–2.12 Å
O ×4; neighbours 4 Ti at 1.96–2.24 Å
O ×4; neighbours 4 Ti at 1.96–2.22 Å
O ×4; neighbours 3 Ti at 1.90–1.96 Å
O ×4; neighbours 3 Ti at 1.91–1.96 Å
Volume 739.8 Å³ per formula unit, formation energy -203.74 eV per formula unit

### MgTi14O25
Space group P1 (No. 1), 80 atoms in the conventional cell
Cell: a = 9.787 Å, b = 10.682 Å, c = 11.246 Å, α = 69.57 °, β = 64.23 °, γ = 62.77 °
Mg: neighbours 6 O at 2.00–2.23 Å
Ti: neighbours 6 O at 1.76–2.23 Å
O: neighbours 2 to 4 Ti at 1.76–2.23 Å, 0 to 1 Mg at 2.00–2.23 Å
Volume 462.3 Å³ per formula unit, formation energy -127.79 eV per formula unit

### MgTi2O4
Space group I-4m2 (No. 119), 14 atoms in the conventional cell
Cell: a = 4.072 Å, c = 8.379 Å
Mg ×2; neighbours 6 O at 2.04–2.09 Å
Ti ×2; neighbours 6 O at 2.04 Å
Ti ×2; neighbours 6 O at 2.04–2.09 Å
O ×4; neighbours 2 Mg at 2.04 Å, 3 Ti at 2.04 Å
O ×4; neighbours 3 Ti at 2.04–2.09 Å, 1 Mg at 2.09 Å
Volume 69.5 Å³ per formula unit, formation energy -21.04 eV per formula unit


MgTi4O8
Space group Cm (No. 8), 26 atoms in the conventional cell
Cell: a = 14.363 Å, b = 2.919 Å, c = 9.467 Å, β = 129.74 °
Mg ×2 at 0.1711 0.5000 0.2046; neighbours 5 O at 2.03–2.10 Å
Ti ×2 at 0.3713 0.0000 0.5725; neighbours 6 O at 1.84–2.24 Å
Ti ×2 at 0.3570 0.5000 0.1992; neighbours 6 O at 1.87–2.20 Å
Ti ×2 at 0.6596 0.5000 0.8380; neighbours 6 O at 1.89–2.08 Å
Ti ×2 at 0.6425 0.0000 0.4841; neighbours 6 O at 1.89–2.11 Å
O ×2 at 0.6400 0.5000 0.6212; neighbours 3 Ti at 1.89–1.97 Å
O ×2 at 0.5365 0.0000 0.7562; neighbours 3 Ti at 1.84–2.03 Å
O ×2 at 0.4747 0.0000 0.2841; neighbours 3 Ti at 1.89–1.97 Å
O ×2 at 0.3594 0.5000 0.4164; neighbours 3 Ti at 2.01–2.03 Å, 1 Mg at 2.10 Å
O ×2 at 0.3293 0.5000 0.6526; neighbours 3 Ti at 1.91–2.07 Å
O ×2 at 0.2121 0.0000 0.1001; neighbours 2 Mg at 2.05 Å, 3 Ti at 2.08–2.20 Å
O ×2 at 0.6700 0.5000 0.3527; neighbours 2 Mg at 2.03 Å, 3 Ti at 2.11–2.24 Å
O ×2 at 0.7808 0.0000 0.9489; neighbours 3 Ti at 1.87–1.98 Å
Volume 152.6 Å³ per formula unit, formation energy -40.32 eV per formula unit

MgTi4O8
Space group P1 (No. 1), 13 atoms in the conventional cell
Cell: a = 3.155 Å, b = 7.644 Å, c = 7.777 Å, α = 91.64 °, β = 101.16 °, γ = 100.98 °
Mg ×1 at 0.1416 0.5054 0.5029; neighbours 6 O at 1.98–2.18 Å
Ti ×1 at 0.6235 0.1618 0.4326; neighbours 5 O at 1.92–2.21 Å
Ti ×1 at 0.8437 0.4869 0.8352; neighbours 6 O at 1.80–2.72 Å
Ti ×1 at 0.4565 0.4995 0.1689; neighbours 6 O at 1.95–2.28 Å
Ti ×1 at 0.9885 0.8487 0.5614; neighbours 5 O at 1.78–2.03 Å
O ×1 at 0.6443 0.6619 0.4103; neighbours 2 Ti at 1.85–2.14 Å, 2 Mg at 2.06–2.18 Å
O ×1 at 0.8833 0.3543 0.2834; neighbours 1 Mg at 1.98 Å, 3 Ti at 2.00–2.28 Å
O ×1 at 0.1730 0.6587 0.7193; neighbours 3 Ti at 1.88–2.72 Å, 1 Mg at 2.00 Å
O ×1 at 0.5990 0.3563 0.5976; neighbours 2 Ti at 1.96–2.01 Å, 2 Mg at 2.05–2.14 Å
O ×1 at 0.0267 0.0177 0.3810; neighbours 3 Ti at 1.92–1.95 Å
O ×1 at 0.2871 0.3737 0.9117; neighbours 3 Ti at 1.80–2.12 Å
O ×1 at 0.6114 0.9649 0.6349; neighbours 3 Ti at 1.78–2.21 Å
O ×1 at 0.9713 0.6104 0.0608; neighbours 3 Ti at 1.90–2.03 Å
Volume 180.2 Å³ per formula unit, formation energy -38.62 eV per formula unit

MgTiO2
Space group C2/m (No. 12), 32 atoms in the conventional cell
Cell: a = 15.274 Å, b = 2.848 Å, c = 10.653 Å, β = 131.47 °
Mg ×4 at 0.1001 0.0000 0.7386; neighbours 5 O at 2.00–2.07 Å
Mg ×4 at 0.1874 0.5000 0.5544; neighbours 5 O at 1.92–2.30 Å
Ti ×4 at 0.1509 0.5000 0.1030; neighbours 5 O at 2.02–2.22 Å, 4 Ti at 2.82–2.85 Å
Ti ×4 at 0.9486 0.0000 0.7896; neighbours 5 O at 1.94–2.25 Å, 4 Ti at 2.82–2.85 Å
O ×4 at 0.3820 0.5000 0.0580; neighbours 3 Ti at 1.94–2.02 Å, 1 Mg at 2.00 Å
O ×4 at 0.1924 0.5000 0.3434; neighbours 3 Mg at 1.98–2.30 Å, 3 Ti at 2.15–2.19 Å
O ×4 at 0.2996 0.0000 0.2503; neighbours 3 Mg at 1.95–2.04 Å, 2 Ti at 2.22 Å
O ×4 at 0.9728 0.5000 0.6515; neighbours 3 Mg at 1.92–2.07 Å, 2 Ti at 2.25 Å
Volume 43.4 Å³ per formula unit, formation energy -10.78 eV per formula unit

MgTi2O4
Space group Imm2 (No. 44), 28 atoms in the conventional cell
Cell: a = 5.844 Å, b = 5.997 Å, c = 8.685 Å
Mg ×4 at 0.5000 0.2523 0.0029; neighbours 6 O at 2.06–2.10 Å
Ti ×2 at 0.0000 0.0000 0.1179; neighbours 4 O at 1.92–1.95 Å
Ti ×2 at 0.5000 0.0000 0.3748; neighbours 4 O at 1.94 Å
Ti ×4 at 0.2355 0.5000 0.2498; neighbours 6 O at 1.98–2.12 Å, 1 Ti at 2.75 Å
O ×4 at 0.2524 0.5000 0.0217; neighbours 2 Ti at 1.95–1.98 Å, 2 Mg at 2.08 Å
O ×4 at 0.5000 0.2586 0.2400; neighbours 3 Ti at 1.94–2.12 Å, 1 Mg at 2.06 Å
O ×4 at 0.0000 0.2443 0.2614; neighbours 3 Ti at 1.92–2.06 Å, 1 Mg at 2.10 Å
O ×4 at 0.7603 0.5000 0.4777; neighbours 2 Ti at 1.95–1.98 Å, 2 Mg at 2.07 Å
Volume 76.1 Å³ per formula unit, formation energy -21.24 eV per formula unit

MgTiO2
Space group C2/m (No. 12), 32 atoms in the conventional cell
Cell: a = 15.182 Å, b = 2.869 Å, c = 10.526 Å, β = 132.55 °
Mg ×4 at 0.1818 0.0000 0.3268; neighbours 6 O at 1.96–2.29 Å
Mg ×4 at 0.4281 0.5000 0.0933; neighbours 5 O at 1.92–2.10 Å
Ti ×4 at 0.9629 0.5000 0.5906; neighbours 4 O at 2.10–2.14 Å, 5 Ti at 2.79–2.87 Å
Ti ×4 at 0.3196 0.5000 0.2468; neighbours 5 O at 2.02–2.21 Å, 4 Ti at 2.87 Å
O ×4 at 0.1792 0.0000 0.5420; neighbours 3 Mg at 2.12–2.29 Å, 3 Ti at 2.14–2.21 Å
O ×4 at 0.1345 0.5000 0.8377; neighbours 3 Ti at 2.04–2.10 Å, 2 Mg at 2.10 Å
O ×4 at 0.9431 0.5000 0.7722; neighbours 4 Mg at 2.02–2.04 Å, 1 Ti at 2.13 Å
O ×4 at 0.1952 0.0000 0.1538; neighbours 2 Mg at 1.92–1.96 Å, 2 Ti at 2.02 Å
Volume 42.2 Å³ per formula unit, formation energy -11.09 eV per formula unit

MgTi2O4
Space group P4_12_12 (No. 92), 28 atoms in the conventional cell
Cell: a = 6.001 Å, c = 8.452 Å
Mg ×4 at 0.7455 0.2545 0.7500; neighbours 4 O at 1.95–1.97 Å
Ti ×8 at 0.9919 0.7520 0.8812; neighbours 6 O at 2.02–2.11 Å, 1 Ti at 2.86 Å
O ×8 at 0.4852 0.7567 0.6301; neighbours 1 Mg at 1.95 Å, 3 Ti at 2.02–2.08 Å
O ×8 at 0.2449 0.9761 0.8669; neighbours 1 Mg at 1.97 Å, 3 Ti at 2.02–2.11 Å
Volume 76.1 Å³ per formula unit, formation energy -21.78 eV per formula unit

MgTi2O5
Space group Cmcm (No. 63), 32 atoms in the conventional cell
Cell: a = 3.728 Å, b = 9.665 Å, c = 9.976 Å
Mg ×4 at 0.5000 0.1963 0.7500; neighbours 6 O at 1.99–2.19 Å
Ti ×8 at 0.0000 0.3666 0.5672; neighbours 6 O at 1.79–2.16 Å
O ×8 at 0.5000 0.3136 0.5617; neighbours 3 Ti at 1.93–2.16 Å, 1 Mg at 2.19 Å
O ×8 at 0.5000 0.0459 0.6134; neighbours 2 Ti at 1.79–1.99 Å, 1 Mg at 1.99 Å
O ×4 at 0.0000 0.2822 0.7500; neighbours 2 Ti at 2.00 Å, 2 Mg at 2.04 Å
Volume 89.9 Å³ per formula unit, formation energy -26.16 eV per formula unit

MgTi4O8
Space group Amm2 (No. 38), 26 atoms in the conventional cell
Cell: a = 9.831 Å, b = 2.892 Å, c = 9.509 Å
Mg ×2 at 0.5000 0.5000 0.8836; neighbours 6 O at 2.08–2.20 Å
Ti ×4 at 0.8285 0.0000 0.8719; neighbours 6 O at 1.81–2.16 Å, 3 Ti at 2.85–2.89 Å
Ti ×4 at 0.6823 0.5000 0.6307; neighbours 6 O at 1.91–2.05 Å, 3 Ti at 2.85–2.89 Å
O ×4 at 0.1511 0.5000 0.7342; neighbours 3 Ti at 1.91–1.96 Å
O ×4 at 0.3692 0.0000 0.7734; neighbours 3 Ti at 2.05–2.16 Å, 2 Mg at 2.20 Å
O ×2 at 0.0000 0.0000 0.9398; neighbours 2 Ti at 1.81 Å
O ×2 at 0.5000 0.5000 0.5413; neighbours 2 Ti at 1.98 Å, 2 Mg at 2.08 Å
O ×4 at 0.7447 0.5000 0.9950; neighbours 4 Ti at 2.03 Å
Volume 135.2 Å³ per formula unit, formation energy -40.78 eV per formula unit